## Relaxed crystal structures (computed, ±0.7 kcal/mol per atom)

SrIn2Se4
Space group Fddd (No. 70), 224 atoms in the conventional cell, origin choice 2
Cell: a = 13.466 Å, b = 21.753 Å, c = 21.838 Å
Sr ×8 at 0.6250 0.1250 0.6250; neighbours 8 Se at 3.20–3.29 Å
Sr ×8 at 0.6250 0.6250 0.6250; neighbours 8 Se at 3.19–3.30 Å
Sr ×16 at 0.6250 0.3776 0.6250; neighbours 8 Se at 3.19–3.32 Å
In ×32 at 0.9118 0.9998 0.5542; neighbours 4 Se at 2.54–2.62 Å
In ×32 at 0.3751 0.7494 0.5112; neighbours 4 Se at 2.53–2.62 Å
Se ×32 at 0.5180 0.9987 0.6612; neighbours 2 In at 2.54–2.62 Å, 2 Sr at 3.20 Å
Se ×32 at 0.2405 0.0013 0.5922; neighbours 2 In at 2.53–2.62 Å, 2 Sr at 3.19 Å
Se ×32 at 0.5012 0.8410 0.7499; neighbours 2 In at 2.59 Å, 2 Sr at 3.27–3.30 Å
Se ×32 at 0.5013 0.0902 0.4999; neighbours 2 In at 2.60 Å, 2 Sr at 3.29–3.32 Å
Volume 199.9 Å³ per formula unit, formation energy -194 kcal/mol

In2Ta3Se6
Space group P-6m2 (No. 187), 11 atoms in the conventional cell
Cell: a = 3.448 Å, c = 23.712 Å
Ta ×1 at 0.6667 0.3333 0.5000; neighbours 6 Se at 2.59 Å
Ta ×2 at 0.6667 0.3333 0.1449; neighbours 6 Se at 2.58–2.60 Å
In ×2 at 0.6667 0.3333 0.6789; neighbours 6 Se at 3.20–3.26 Å
Se ×2 at 0.3333 0.6667 0.5700; neighbours 3 Ta at 2.59 Å, 3 In at 3.26 Å
Se ×2 at 0.3333 0.6667 0.2155; neighbours 3 Ta at 2.60 Å, 3 In at 3.20 Å
Se ×2 at 0.3333 0.6667 0.9244; neighbours 3 Ta at 2.58 Å
Volume 244.2 Å³ per formula unit, formation energy -204 kcal/mol

InTaSe2
Space group P-6m2 (No. 187), 4 atoms in the conventional cell
Cell: a = 3.445 Å, c = 8.485 Å
Ta ×1 at 0.3333 0.6667 0.0000; neighbours 6 Se at 2.59 Å
In ×1 at 0.3333 0.6667 0.5000; neighbours 6 Se at 3.26 Å
Se ×2 at 0.0000 0.0000 0.1959; neighbours 3 Ta at 2.59 Å, 3 In at 3.26 Å
Volume 87.2 Å³ per formula unit, formation energy -70 kcal/mol